# Crystal structure (computed, from a machine-learned potential, ±0.03 eV per atom)

### Cu7PS6
Space group P2_13 (No. 198), 56 atoms in the conventional cell
Cell: a = 9.609 Å
Cu ×12 at 0.7360 0.4263 0.4048
Cu ×12 at 0.5171 0.2771 0.4940
Cu ×4 at 0.8555 0.3555 0.1445
P ×4 at 0.2463 0.7463 0.7537
S ×4 at 0.3700 0.8700 0.6300
S ×12 at 0.8683 0.3700 0.6168
S ×4 at 0.7258 0.2258 0.2742
S ×4 at 0.9875 0.4875 0.0125
Volume 221.8 Å³ per formula unit, formation energy -4.93 eV per formula unit
Same arrangement of atoms: Cu7PSe6, Ag7AsS6, Ag7AsSe6, Ag7PS6